Crystal structures (computed, machine-learned potential, ±0.7 kcal/mol per atom)

### Na2Mg4Sn4SiS11O48
Space group P1 (No. 1), 210 atoms in the conventional cell
Cell: a = 8.385 Å, b = 14.481 Å, c = 22.362 Å, α = 89.83 °, β = 89.83 °, γ = 89.99 °
Na: neighbours 6 to 7 O at 2.24–3.05 Å
Mg: neighbours 6 O at 1.89–2.13 Å
Si: neighbours 4 O at 1.57–1.66 Å
Sn: neighbours 6 O at 1.88–2.11 Å
S: neighbours 4 O at 1.42–1.53 Å
O: neighbours 0 to 1 S at 1.42–1.53 Å, 0 to 1 Mg at 1.89–2.13 Å, 0 to 1 Sn at 1.88–2.11 Å, 0 to 1 Si at 1.57–1.66 Å, 0 to 2 Na at 2.24–3.05 Å
Volume 905.1 Å³ per formula unit, formation energy -3121 kcal/mol

---

### Sr2YW2O7
Space group Ima2 (No. 46), 48 atoms in the conventional cell
Cell: a = 23.921 Å, b = 5.411 Å, c = 5.812 Å
Sr ×8 at 0.6810 0.5900 0.4750; neighbours 6 O at 2.36–3.36 Å
Y ×4 at 0.0000 0.5000 0.4993; neighbours 8 O at 2.42–2.49 Å
W ×8 at 0.5643 0.4963 0.0101; neighbours 5 O at 1.89–2.05 Å
O ×4 at 0.7500 0.6923 0.7482; neighbours 4 Sr at 2.36–2.42 Å
O ×8 at 0.5583 0.2614 0.7613; neighbours 2 W at 1.93–2.02 Å, 2 Y at 2.42 Å
O ×8 at 0.5606 0.7573 0.2658; neighbours 2 W at 1.95–2.05 Å, 2 Y at 2.43–2.49 Å, 1 Sr at 3.25 Å
O ×8 at 0.6415 0.0044 0.5763; neighbours 1 W at 1.89 Å, 3 Sr at 2.50–3.36 Å
Volume 188.1 Å³ per formula unit, formation energy -661 kcal/mol